Crystal structure (calculated, machine-learned potential, ±0.03 eV per atom)

### GaFeBi2O6
Space group P1 (No. 1), 10 atoms in the conventional cell
Cell: a = 3.744 Å, b = 5.893 Å, c = 6.098 Å, α = 76.88 °, β = 88.18 °, γ = 88.50 °
Ga ×1 at 0.5464 0.0121 0.5574; neighbours 5 O at 1.83–1.99 Å
Fe ×1 at 0.5438 0.5111 0.0572; neighbours 5 O at 1.83–2.01 Å
Bi ×1 at 0.9980 0.0031 0.9930; neighbours 7 O at 2.17–2.86 Å
Bi ×1 at 0.9736 0.5104 0.4974; neighbours 7 O at 2.17–2.82 Å
O ×1 at 0.5734 0.7978 0.3822; neighbours 1 Ga at 1.83 Å, 3 Bi at 2.24–2.86 Å
O ×1 at 0.5803 0.3074 0.8710; neighbours 1 Fe at 1.83 Å, 3 Bi at 2.35–2.83 Å
O ×1 at 0.0478 0.0675 0.6290; neighbours 2 Ga at 1.94–1.99 Å, 2 Bi at 2.17–2.56 Å
O ×1 at 0.0437 0.5805 0.1281; neighbours 2 Fe at 1.96–2.01 Å, 2 Bi at 2.20–2.44 Å
O ×1 at 0.5579 0.3232 0.3758; neighbours 1 Ga at 1.92 Å, 1 Fe at 2.01 Å, 2 Bi at 2.17–2.59 Å
O ×1 at 0.5517 0.8357 0.8744; neighbours 1 Ga at 1.98 Å, 1 Fe at 1.98 Å, 2 Bi at 2.19–2.43 Å
Volume 130.9 Å³ per formula unit, formation energy −15.68 eV per formula unit